Reactions of solids, 0 K (calculated)

2 Sr3N2 + 3 HfI4 = 6 SrI2 + Hf3N4
Formation energies (eV): Sr3N2 -2.9639; HfI4 -5.1434; SrI2 -5.8848; Hf3N4 -12.3438.
ΔE = 6×(-5.8848) + 1×(-12.3438) − 2×(-2.9639) − 3×(-5.1434) ≈ -26.29 ± 0.9 eV

3 CaTe + 2 AlF3 = 3 CaF2 + Al2Te3
Formation energies (eV): CaTe -3.7882; AlF3 -15.7026; CaF2 -12.7756; Al2Te3 -2.8272.
ΔE = 3×(-12.7756) + 1×(-2.8272) − 3×(-3.7882) − 2×(-15.7026) ≈ 1.62 ± 0.4 eV

2 K3N + La2O3 = 3 K2O + 2 LaN
Formation energies (eV): K3N 1.928; La2O3 -18.572; K2O -3.628; LaN -2.821.
ΔE = 3×(-3.628) + 2×(-2.821) − 2×(1.928) − 1×(-18.572) ≈ -1.81 ± 0.4 eV

3 Na2Te + 2 AlBr3 = 6 NaBr + Al2Te3
Formation energies (eV): Na2Te -3.332; AlBr3 -5.154; NaBr -3.680; Al2Te3 -2.827.
ΔE = 6×(-3.680) + 1×(-2.827) − 3×(-3.332) − 2×(-5.154) ≈ -4.60 ± 0.5 eV

2 LiBr + SrF2 = 2 LiF + SrBr2
Formation energies (eV): LiBr -3.5726; SrF2 -12.7675; LiF -6.4243; SrBr2 -7.3594.
ΔE = 2×(-6.4243) + 1×(-7.3594) − 2×(-3.5726) − 1×(-12.7675) ≈ -0.30 ± 0.05 eV

Li2S + 2 NaCl = 2 LiCl + Na2S
Formation energies (eV): Li2S -4.63; NaCl -4.28; LiCl -4.25; Na2S -3.85.
ΔE = 2×(-4.25) + 1×(-3.85) − 1×(-4.63) − 2×(-4.28) = 0.84 ± 0.16 eV

Crystal structures of SrMn2N2 (±0.8 kcal/mol)

1) Fddd, 70.9 Å³ per formula unit, energy above the lowest 4.4 kcal/mol
   Sr: 6 N at 2.66–2.92 Å
   Mn: 4 N at 2.07–2.19 Å, 3 Mn at 2.50–2.82 Å
   N: 4 Mn at 2.07–2.19 Å, 3 Sr at 2.66–2.92 Å
2) C2/m, 70.6 Å³ per formula unit, energy above the lowest 7.3 kcal/mol
   Sr: 8 N at 2.57–3.41 Å
   Sr: 6 N at 2.65–3.34 Å
   Mn: 3 N at 1.95–2.00 Å, 4 Mn at 2.57–2.79 Å
   Mn: 4 N at 2.02–2.20 Å, 2 Mn at 2.79 Å
   N: 3 Mn at 1.95–2.02 Å, 3 Sr at 2.57–2.75 Å
   N: 4 Mn at 2.00–2.20 Å, 5 Sr at 3.17–3.41 Å
3) P-3m1, 70.5 Å³ per formula unit, energy above the lowest 0.0 kcal/mol
   Sr: 6 N at 2.72 Å
   Mn: 4 N at 2.14–2.17 Å, 3 Mn at 2.59 Å
   N: 4 Mn at 2.14–2.17 Å, 3 Sr at 2.72 Å

Median bond lengths in relaxed crystals

bond,neighbours,"average length, median (Å)","average length, middle 80% (Å)",crystals,example
Sr(II)–N,4,2.64,2.53–2.69,13,Sr4ZrN4
Sr(II)–N,5,2.68,2.63–2.74,15,Sr7ZrN6
Sr(II)–N,6,2.78,2.62–2.89,15,SrCa2N2

Numbers of N neighbours of Sr, 896 sites with N alone

neighbours  share
5           32%
6           28%
4           17%
7           7%
3           5%
8           4%
other       5%